Reactions of NaF with fluorides of group 14 (calculated, ±6 kJ/mol)

element  reaction                reaction energy per formula unit formed (kJ/mol)
Si       SiF4 + 2 NaF ⟶ Na2SiF6  −135
Ge       GeF4 + 2 NaF ⟶ Na2GeF6  −182
Sn       SnF4 + 2 NaF ⟶ Na2SnF6  −152